Relaxed crystal structures (computed, ±0.03 eV per atom)

### CuP4S3Br
Space group P-1 (No. 2), 36 atoms in the conventional cell
Cell: a = 6.285 Å, b = 9.174 Å, c = 15.490 Å, α = 99.89 °, β = 97.53 °, γ = 106.26 °
Cu ×2 at 0.9903 0.1085 0.7901
Cu ×2 at 0.6367 0.3376 0.9150
P ×2 at 0.1415 0.3599 0.5041
P ×2 at 0.4692 0.3455 0.6850
P ×2 at 0.3527 0.1116 0.5890
P ×2 at 0.1203 0.1866 0.6711
P ×2 at 0.9859 0.1163 0.1776
P ×2 at 0.8033 0.3130 0.0502
P ×2 at 0.1500 0.4465 0.1223
P ×2 at 0.8601 0.4407 0.1944
S ×2 at 0.4167 0.5001 0.6053
S ×2 at 0.2551 0.1665 0.4668
S ×2 at 0.9179 0.2696 0.5861
S ×2 at 0.7765 0.0828 0.0543
S ×2 at 0.2828 0.2768 0.1607
S ×2 at 0.8626 0.2627 0.2629
Br ×2 at 0.6097 0.1058 0.8020
Br ×2 at 0.2411 0.3073 0.9188
Volume 207.3 Å³ per formula unit, formation energy -2.44 eV per formula unit

### CuPbBr3
Space group P1 (No. 1), 10 atoms in the conventional cell
Cell: a = 7.254 Å, b = 7.257 Å, c = 8.016 Å, α = 63.19 °, β = 63.13 °, γ = 60.20 °
Cu ×1 at 0.7519 0.7560 0.7498
Cu ×1 at 0.2572 0.2525 0.2495
Pb ×1 at 0.5043 0.5036 0.4999
Pb ×1 at 0.0043 0.0034 0.9998
Br ×1 at 0.2342 0.5794 0.2672
Br ×1 at 0.7359 0.4266 0.7675
Br ×1 at 0.9277 0.2385 0.2642
Br ×1 at 0.0790 0.7356 0.7653
Br ×1 at 0.4271 0.0779 0.7178
Br ×1 at 0.5781 0.9266 0.2189
Volume 156.2 Å³ per formula unit, formation energy -3.51 eV per formula unit

---

### Rb2CuTaBr6
Space group Fm-3m (No. 225), 40 atoms in the conventional cell
Cell: a = 10.536 Å
Rb ×8 at 0.7500 0.2500 0.2500; neighbours 12 Br at 3.72 Å
Ta ×4 at 0.5000 0.0000 0.0000; neighbours 6 Br at 2.62 Å
Cu ×4 at 0.0000 0.0000 0.0000; neighbours 6 Br at 2.65 Å
Br ×24 at 0.7516 0.5000 0.0000; neighbours 1 Ta at 2.62 Å, 1 Cu at 2.65 Å, 4 Rb at 3.72 Å
Volume 292.4 Å³ per formula unit, formation energy -11.95 eV per formula unit
Same arrangement of atoms: LiCa2ReO6, Rb2NaPrF6, Pb2LuNbO6, Cs2KTbCl6

### Rb3Cu4Tm2Br13
Space group Pn-3 (No. 201), 44 atoms in the conventional cell, origin choice 2
Cell: a = 10.927 Å
Rb ×6 at 0.7500 0.2500 0.7500; neighbours 12 Br at 3.49–4.24 Å
Tm ×4 at 0.0000 0.5000 0.0000; neighbours 6 Br at 2.75 Å
Cu ×8 at 0.8788 0.8788 0.8788; neighbours 4 Br at 2.44–2.46 Å
Br ×24 at 0.9688 0.4821 0.2493; neighbours 1 Cu at 2.46 Å, 1 Tm at 2.75 Å, 3 Rb at 3.49–4.24 Å
Br ×2 at 0.7500 0.7500 0.7500; neighbours 4 Cu at 2.44 Å
Volume 652.4 Å³ per formula unit, formation energy -33.84 eV per formula unit

### Rb2CuYBr6
Space group Fm-3m (No. 225), 40 atoms in the conventional cell
Cell: a = 10.801 Å
Rb ×8 at 0.2500 0.7500 0.7500; neighbours 12 Br at 3.82 Å
Y ×4 at 0.5000 0.0000 0.0000; neighbours 6 Br at 2.75 Å
Cu ×4 at 0.0000 0.5000 0.5000; neighbours 6 Br at 2.65 Å
Br ×24 at 0.5000 0.0000 0.7454; neighbours 1 Cu at 2.65 Å, 1 Y at 2.75 Å, 4 Rb at 3.82 Å
Volume 315.0 Å³ per formula unit, formation energy -17.73 eV per formula unit
Same arrangement of atoms: K2AgSbCl6, Cs2TlBiF6, Cs2LiMoCl6, Ba2PrTaO6

### CuTeSBr
Space group P2_1/c (No. 14), 16 atoms in the conventional cell
Cell: a = 7.929 Å, b = 4.753 Å, c = 12.059 Å, β = 116.92 °
Cu ×4 at 0.1886 0.8660 0.2511; neighbours 1 S at 2.29 Å, 2 Br at 2.43–2.49 Å, 1 Te at 2.55 Å
Te ×4 at 0.2893 0.4872 0.1435; neighbours 2 S at 2.41–2.48 Å, 1 Cu at 2.55 Å
S ×4 at 0.5783 0.6988 0.1643; neighbours 1 Cu at 2.29 Å, 2 Te at 2.41–2.48 Å
Br ×4 at 0.0960 0.6322 0.3940; neighbours 2 Cu at 2.43–2.49 Å
Volume 101.3 Å³ per formula unit, formation energy -1.22 eV per formula unit

### CuSe3Br
Space group Pmna (No. 53), 20 atoms in the conventional cell
Cell: a = 14.291 Å, b = 4.435 Å, c = 7.642 Å
Cu ×4 at 0.7500 0.7916 0.2500; neighbours 2 Se at 2.42 Å, 2 Br at 2.50 Å
Se ×8 at 0.1250 0.1081 0.1429; neighbours 2 Se at 2.35–2.39 Å, 1 Cu at 2.42 Å
Se ×4 at 0.5000 0.8430 0.2293; neighbours 2 Se at 2.35 Å
Br ×4 at 0.1825 0.5000 0.5000; neighbours 2 Cu at 2.50 Å
Volume 121.1 Å³ per formula unit, formation energy -1.21 eV per formula unit

### CuSe2Br
Space group P2_1/c (No. 14), 16 atoms in the conventional cell
Cell: a = 7.844 Å, b = 4.641 Å, c = 11.982 Å, β = 116.27 °
Cu ×4 at 0.8179 0.6378 0.7512; neighbours 2 Se at 2.40 Å, 2 Br at 2.42–2.44 Å
Se ×4 at 0.3007 0.0064 0.1542; neighbours 2 Se at 2.34–2.41 Å, 1 Cu at 2.41 Å
Se ×4 at 0.4258 0.7809 0.8412; neighbours 2 Se at 2.34–2.41 Å, 1 Cu at 2.40 Å
Br ×4 at 0.8974 0.6126 0.1031; neighbours 2 Cu at 2.42–2.44 Å
Volume 97.8 Å³ per formula unit, formation energy -1.16 eV per formula unit